Crystal structures (calculated, ±1.2 kcal/mol per atom)

Er7Pd2Te2
Space group Imm2 (No. 44), 22 atoms in the conventional cell
Cell: a = 3.905 Å, b = 15.434 Å, c = 9.428 Å
Er ×4 at 0.0000 0.1283 0.4159; neighbours 2 Pd at 2.84 Å, 3 Te at 3.06–3.12 Å, 10 Er at 3.48–4.37 Å
Er ×4 at 0.0000 0.3163 0.6242; neighbours 3 Pd at 2.82–3.10 Å, 1 Te at 3.13 Å, 10 Er at 3.46–3.90 Å
Er ×4 at 0.5000 0.8569 0.7629; neighbours 3 Pd at 2.89–3.66 Å, 2 Te at 3.10 Å, 11 Er at 3.46–4.42 Å
Er ×2 at 0.0000 0.0000 0.0027; neighbours 3 Te at 3.15–3.21 Å, 12 Er at 3.63–4.37 Å, 2 Pd at 3.74 Å
Te ×2 at 0.5000 0.0000 0.2655; neighbours 8 Er at 3.12–3.15 Å
Te ×2 at 0.0000 0.0000 0.6626; neighbours 7 Er at 3.06–3.21 Å
Pd ×4 at 0.5000 0.7379 0.4273; neighbours 9 Er at 2.82–3.74 Å
Volume 284.1 Å³ per formula unit, formation energy -236 kcal/mol

---

ErTmPd2
Space group Fm-3m (No. 225), 16 atoms in the conventional cell
Cell: a = 6.857 Å
Er ×4 at 0.5000 0.0000 0.0000; neighbours 8 Pd at 2.97 Å, 6 Tm at 3.43 Å
Tm ×4 at 0.5000 0.0000 0.5000; neighbours 8 Pd at 2.97 Å, 6 Er at 3.43 Å
Pd ×8 at 0.7500 0.2500 0.7500; neighbours 4 Er at 2.97 Å, 4 Tm at 2.97 Å, 6 Pd at 3.43 Å
Volume 80.6 Å³ per formula unit, formation energy -88 kcal/mol
Same arrangement of atoms: Ti2TcAl, Fe2NiGa, WTc2Al, LiNi2Ga